Crystal structures (calculated, from a machine-learned potential, ±5 kJ/mol per atom)

### CrOs2Al
Space group Cm (No. 8), 8 atoms in the conventional cell
Cell: a = 9.231 Å, b = 2.860 Å, c = 4.354 Å, β = 110.75 °
Al ×2 at 0.7493 0.0000 0.2009; neighbours 7 Os at 2.57–2.64 Å, 4 Cr at 2.70–3.17 Å, 2 Al at 2.86 Å
Cr ×2 at 0.0017 0.5000 0.5526; neighbours 7 Os at 2.57–2.62 Å, 4 Al at 2.70–3.17 Å, 2 Cr at 2.86 Å
Os ×2 at 0.7485 0.5000 0.6910; neighbours 4 Al at 2.57–2.64 Å, 3 Cr at 2.57–2.61 Å, 6 Os at 2.71–3.22 Å
Os ×2 at 0.0004 0.0000 0.0554; neighbours 3 Al at 2.59–2.61 Å, 4 Cr at 2.59–2.62 Å, 6 Os at 2.71–3.22 Å
Volume 53.7 Å³ per formula unit, formation energy -19 kJ/mol

### Cs2NaBiI6
Space group Fm-3m (No. 225), 40 atoms in the conventional cell
Cell: a = 12.140 Å
Cs ×8 at 0.7500 0.2500 0.7500; neighbours 12 I at 4.29 Å
Na ×4 at 0.0000 0.0000 0.0000; neighbours 6 I at 3.04 Å
Bi ×4 at 0.5000 0.5000 0.5000; neighbours 6 I at 3.03 Å
I ×24 at 0.7493 0.0000 0.0000; neighbours 1 Bi at 3.03 Å, 1 Na at 3.04 Å, 4 Cs at 4.29 Å
Volume 447.3 Å³ per formula unit, formation energy -1126 kJ/mol

### NaO2
Space group Pnnm (No. 58), 6 atoms in the conventional cell
Cell: a = 4.340 Å, b = 5.507 Å, c = 3.361 Å
Na ×2 at 0.5000 0.0000 0.5000; neighbours 6 O at 2.36–2.41 Å
O ×4 at 0.3860 0.4186 0.5000; neighbours 1 O at 1.33 Å, 3 Na at 2.36–2.41 Å
Volume 40.2 Å³ per formula unit, formation energy -255 kJ/mol

### Re3Rh
Space group P-6m2 (No. 187), 4 atoms in the conventional cell
Cell: a = 2.746 Å, c = 8.768 Å
Re ×1 at 0.0000 0.0000 0.5000; neighbours 12 Re at 2.72–2.75 Å
Re ×2 at 0.6667 0.3333 0.2480; neighbours 3 Rh at 2.69 Å, 9 Re at 2.72–2.75 Å
Rh ×1 at 0.0000 0.0000 0.0000; neighbours 6 Re at 2.69 Å, 6 Rh at 2.75 Å
Volume 57.2 Å³ per formula unit, formation energy -29 kJ/mol

### ZnBiVO5
Space group P2_1/c (No. 14), 32 atoms in the conventional cell
Cell: a = 5.247 Å, b = 11.662 Å, c = 7.829 Å, β = 112.63 °
V ×4 at 0.3138 0.6493 0.0278; neighbours 4 O at 1.69–1.75 Å
Zn ×4 at 0.9492 0.9167 0.8272; neighbours 6 O at 2.01–2.22 Å
Bi ×4 at 0.4282 0.0929 0.8172; neighbours 6 O at 2.13–2.82 Å
O ×4 at 0.7548 0.0749 0.6743; neighbours 1 V at 1.72 Å, 1 Zn at 2.22 Å, 1 Bi at 2.39 Å
O ×4 at 0.2093 0.9321 0.6771; neighbours 1 V at 1.75 Å, 1 Zn at 2.12 Å, 1 Bi at 2.25 Å
O ×4 at 0.3435 0.1736 0.3717; neighbours 1 V at 1.69 Å, 1 Zn at 2.01 Å, 1 Bi at 2.82 Å
O ×4 at 0.7342 0.5248 0.4811; neighbours 2 Zn at 2.06–2.16 Å, 2 Bi at 2.13–2.21 Å
O ×4 at 0.8272 0.2839 0.5109; neighbours 1 V at 1.71 Å, 1 Zn at 2.06 Å, 1 Bi at 2.51 Å
Volume 110.5 Å³ per formula unit, formation energy -1475 kJ/mol

### Na6Al3Fe3Te4O24
Space group I-43d (No. 220), 160 atoms in the conventional cell
Cell: a = 12.301 Å
Na ×24 at 0.7500 0.6262 0.5000; neighbours 8 O at 2.38–2.63 Å
Al ×12 at 0.2500 0.6250 0.5000; neighbours 4 O at 1.78 Å
Fe ×12 at 0.7500 0.3750 0.5000; neighbours 4 O at 1.85 Å
Te ×16 at 0.2488 0.2512 0.7488; neighbours 6 O at 1.90 Å
O ×48 at 0.7899 0.7844 0.3949; neighbours 1 Al at 1.78 Å, 1 Te at 1.91 Å, 2 Na at 2.39–2.63 Å
O ×48 at 0.2011 0.2215 0.6047; neighbours 1 Fe at 1.85 Å, 1 Te at 1.90 Å, 2 Na at 2.38–2.51 Å
Volume 465.4 Å³ per formula unit, formation energy -7591 kJ/mol

* * *

Polymorphs of Cr3Os (±3 kJ/mol)

1) Cmmm, 50.7 Å³ per formula unit, relative energy 46.8 kJ/mol; a = 2.896 Å, b = 4.257 Å, c = 8.218 Å
   Cr (0.000, 0.000, 0.241): 10 Cr at 2.45–2.91 Å, 4 Os at 2.58–3.01 Å
   Cr (0.000, 0.500, 0.000): 14 Cr at 2.45–2.91 Å
   Os (0.000, 0.500, 0.500): 6 Os at 2.57–2.90 Å, 8 Cr at 2.58–3.01 Å
2) Pm-3n, 50.4 Å³ per formula unit, relative energy 0.0 kJ/mol; a = 4.655 Å
   Cr (0.750, 0.500, 0.000): 10 Cr at 2.33–2.85 Å, 4 Os at 2.60 Å
   Os (0.500, 0.500, 0.500): 12 Cr at 2.60 Å

* * *

Crystal structures (±0.07 eV/atom)

Cs4Os2Cl10O
Space group Pbca (No. 61), 68 atoms in the conventional cell
Cell: a = 11.508 Å, b = 13.773 Å, c = 12.453 Å
Cs ×8 at 0.2859 0.1372 0.3968; neighbours 10 Cl at 3.45–3.91 Å, 1 O at 4.01 Å
Cs ×8 at 0.0215 0.3541 0.2755; neighbours 10 Cl at 3.42–4.05 Å, 1 O at 3.98 Å
Os ×8 at 0.4082 0.0939 0.0570; neighbours 1 O at 1.81 Å, 5 Cl at 2.36–2.38 Å
Cl ×8 at 0.2915 0.2173 0.1313; neighbours 1 Os at 2.36 Å, 4 Cs at 3.45–4.05 Å
Cl ×8 at 0.0169 0.0966 0.2806; neighbours 1 Os at 2.38 Å, 4 Cs at 3.44–3.55 Å
Cl ×8 at 0.2242 0.4820 0.1337; neighbours 1 Os at 2.37 Å, 4 Cs at 3.42–4.01 Å
Cl ×8 at 0.0278 0.2800 0.0121; neighbours 1 Os at 2.38 Å, 4 Cs at 3.44–3.59 Å
Cl ×8 at 0.2915 0.3956 0.4001; neighbours 1 Os at 2.37 Å, 4 Cs at 3.45–3.56 Å
O ×4 at 0.0000 0.5000 0.0000; neighbours 2 Os at 1.81 Å, 4 Cs at 3.98–4.01 Å
Volume 493.5 Å³ per formula unit, formation energy -1.511 eV/atom

EuCrBiNbO6
Space group F-43m (No. 216), 40 atoms in the conventional cell
Cell: a = 7.880 Å
Eu ×4 at 0.7500 0.7500 0.7500; neighbours 12 O at 2.79 Å
Nb ×4 at 0.0000 0.5000 0.5000; neighbours 6 O at 1.98 Å
Cr ×4 at 0.5000 0.0000 0.0000; neighbours 6 O at 1.96 Å
Bi ×4 at 0.2500 0.2500 0.2500; neighbours 12 O at 2.79 Å
O ×24 at 0.0000 0.2492 0.5000; neighbours 1 Cr at 1.96 Å, 1 Nb at 1.98 Å, 2 Eu at 2.79 Å, 2 Bi at 2.79 Å
Volume 122.3 Å³ per formula unit, formation energy -2.398 eV/atom
Same arrangement of atoms: NaSrDyMnO6, BaSmFeSnO6, KMgLaWO6, SrInZrNbO6

U2In3Sn3
Space group Pmmm (No. 47), 8 atoms in the conventional cell
Cell: a = 4.590 Å, b = 4.698 Å, c = 8.947 Å
U ×2 at 0.0000 0.0000 0.7458; neighbours 6 Sn at 3.18–3.23 Å, 6 In at 3.27–3.28 Å, 6 U at 4.40–4.70 Å
In ×2 at 0.5000 0.5000 0.7533; neighbours 2 In at 3.18 Å, 6 Sn at 3.22–3.26 Å, 4 U at 3.28 Å
In ×1 at 0.0000 0.5000 0.0000; neighbours 4 In at 3.18 Å, 4 U at 3.27 Å, 4 Sn at 3.28 Å
Sn ×1 at 0.0000 0.5000 0.5000; neighbours 4 U at 3.22 Å, 4 In at 3.23 Å, 4 Sn at 3.28 Å
Sn ×1 at 0.5000 0.0000 0.0000; neighbours 8 In at 3.22–3.28 Å, 4 U at 3.23 Å
Sn ×1 at 0.5000 0.0000 0.5000; neighbours 4 U at 3.18 Å, 4 In at 3.26 Å, 4 Sn at 3.28 Å
Volume 192.9 Å³ per formula unit, formation energy -0.330 eV/atom

MgNd2Ti2S2O5
Space group I-4m2 (No. 119), 24 atoms in the conventional cell
Cell: a = 3.841 Å, c = 28.044 Å
Nd ×4 at 0.5000 0.0000 0.6135; neighbours 4 O at 2.28 Å, 4 S at 3.17 Å
Mg ×2 at 0.5000 0.5000 0.5000; neighbours 4 S at 2.47 Å
Ti ×4 at 0.5000 0.0000 0.3147; neighbours 5 O at 1.81–2.08 Å
S ×4 at 0.5000 0.0000 0.4447; neighbours 2 Mg at 2.47 Å, 4 Nd at 3.17 Å
O ×4 at 0.5000 0.5000 0.6570; neighbours 2 Ti at 2.08 Å, 2 Nd at 2.28 Å
O ×4 at 0.0000 0.0000 0.3425; neighbours 2 Ti at 2.07 Å, 2 Nd at 2.28 Å
O ×2 at 0.5000 0.0000 0.2500; neighbours 2 Ti at 1.81 Å
Volume 206.8 Å³ per formula unit, formation energy -2.885 eV/atom
Same arrangement of atoms: MgY2Mn2S2O5

FeSi4O10
Space group P4/ncc (No. 130), 60 atoms in the conventional cell, origin choice 2
Cell: a = 7.225 Å, c = 15.007 Å
Fe ×4 at 0.7500 0.7500 0.5815; neighbours 4 O at 1.78 Å
Si ×16 at 0.4262 0.0044 0.6462; neighbours 4 O at 1.61 Å
O ×16 at 0.5238 0.8456 0.5869; neighbours 1 Si at 1.61 Å, 1 Fe at 1.78 Å
O ×16 at 0.4976 0.7915 0.3756; neighbours 2 Si at 1.61 Å
O ×8 at 0.9605 0.4605 0.2500; neighbours 2 Si at 1.61 Å
Volume 195.8 Å³ per formula unit, formation energy -2.625 eV/atom
Same arrangement of atoms: WSi4O10, MoSi4O10, CoSi4O10, VSi4O10

CsSb4F13
Space group C2 (No. 5), 36 atoms in the conventional cell
Cell: a = 13.349 Å, b = 6.768 Å, c = 9.440 Å, β = 134.13 °
Cs ×2 at 0.5000 0.9907 0.5000; neighbours 12 F at 2.91–3.69 Å
Sb ×4 at 0.4825 0.4955 0.7870; neighbours 3 F at 1.93–1.98 Å
Sb ×4 at 0.7011 0.9826 0.1816; neighbours 3 F at 1.93–1.95 Å
F ×4 at 0.5778 0.0729 0.2114; neighbours 1 Sb at 1.95 Å, 1 Cs at 3.57 Å
F ×4 at 0.3676 0.3864 0.9491; neighbours 1 Sb at 1.95 Å, 1 Cs at 3.69 Å
F ×2 at 0.5000 0.7127 0.0000
F ×4 at 0.5785 0.3502 0.7273; neighbours 1 Sb at 1.98 Å, 1 Cs at 2.91 Å
F ×4 at 0.8443 0.1355 0.4194; neighbours 1 Sb at 1.95 Å, 1 Cs at 2.91 Å
F ×4 at 0.2389 0.7702 0.6376; neighbours 1 Sb at 1.93 Å, 1 Cs at 3.11 Å
F ×4 at 0.3976 0.7061 0.1585; neighbours 1 Sb at 1.93 Å, 1 Cs at 3.14 Å
Volume 306.1 Å³ per formula unit, formation energy -2.528 eV/atom

* * *

Crystal structures (±1.2 kcal/mol per atom)

CsOsN2
Space group I4_1/amd (No. 141), 16 atoms in the conventional cell, origin choice 2
Cell: a = 5.786 Å, c = 9.366 Å
Cs ×4 at 0.0000 0.7500 0.6250; neighbours 12 N at 3.44–3.80 Å
Os ×4 at 0.5000 0.2500 0.6250; neighbours 4 N at 1.86 Å
N ×8 at 0.7500 0.2500 0.7500; neighbours 2 Os at 1.86 Å, 6 Cs at 3.44–3.80 Å
Volume 78.4 Å³ per formula unit, formation energy 25 kcal/mol

---

TmCu2Si2
Space group I4/mmm (No. 139), 10 atoms in the conventional cell
Cell: a = 3.914 Å, c = 9.938 Å
Tm ×2 at 0.0000 0.0000 0.0000; neighbours 8 Si at 3.00 Å, 8 Cu at 3.16 Å, 4 Tm at 3.91 Å
Cu ×4 at 0.0000 0.5000 0.7500; neighbours 4 Si at 2.37 Å, 4 Cu at 2.77 Å, 4 Tm at 3.16 Å
Si ×4 at 0.0000 0.0000 0.6164; neighbours 1 Si at 2.31 Å, 4 Cu at 2.37 Å, 4 Tm at 3.00 Å
Volume 76.1 Å³ per formula unit, formation energy -67 kcal/mol
Same arrangement of atoms: NdMn2Si2, HoCu2Ge2, YCu2Ge2, SmFe2Ge2

---

Y3Ge5
Space group Fdd2 (No. 43), 64 atoms in the conventional cell
Cell: a = 5.718 Å, b = 17.179 Å, c = 13.665 Å
Y ×8 at 0.7500 0.7500 0.7545; neighbours 10 Ge at 2.95–3.45 Å, 8 Y at 3.91–4.12 Å
Y ×16 at 0.4862 0.6680 0.9972; neighbours 10 Ge at 2.92–3.44 Å, 8 Y at 3.90–4.13 Å
Ge ×16 at 0.6900 0.5649 0.8502; neighbours 2 Ge at 2.55–2.62 Å, 6 Y at 2.92–3.45 Å
Ge ×16 at 0.7515 0.5871 0.6679; neighbours 3 Ge at 2.55–2.62 Å, 6 Y at 2.98–3.14 Å
Ge ×8 at 0.0000 0.5000 0.5565; neighbours 2 Ge at 2.56 Å, 6 Y at 2.95–3.26 Å
Volume 167.8 Å³ per formula unit, formation energy -146 kcal/mol

---

MgFe4Te2O12
Space group Amm2 (No. 38), 38 atoms in the conventional cell
Cell: a = 8.831 Å, b = 6.422 Å, c = 8.213 Å
Mg ×2 at 0.5000 0.0000 0.1928; neighbours 4 O at 1.93 Å
Fe ×4 at 0.6812 0.0000 0.9118; neighbours 5 O at 1.93–2.21 Å
Fe ×4 at 0.1574 0.0000 0.5078; neighbours 6 O at 1.81–2.24 Å
Te ×2 at 0.0000 0.0000 0.0696; neighbours 5 O at 1.85–1.91 Å
Te ×2 at 0.5000 0.0000 0.5275; neighbours 6 O at 1.89–1.95 Å
O ×4 at 0.3481 0.0000 0.3625; neighbours 1 Te at 1.91 Å, 1 Mg at 1.93 Å, 1 Fe at 2.06 Å
O ×4 at 0.3378 0.0000 0.6774; neighbours 1 Te at 1.89 Å, 2 Fe at 1.93–2.12 Å
O ×8 at 0.8446 0.6887 0.5034; neighbours 1 Te at 1.91 Å, 2 Fe at 2.00–2.03 Å
O ×2 at 0.0000 0.0000 0.6495; neighbours 2 Fe at 1.81 Å
O ×4 at 0.5000 0.6961 0.5148; neighbours 1 Mg at 1.93 Å, 1 Te at 1.95 Å, 2 Fe at 2.21 Å
O ×2 at 0.0000 0.0000 0.2944; neighbours 1 Te at 1.85 Å, 2 Fe at 2.24 Å
Volume 232.9 Å³ per formula unit, formation energy -646 kcal/mol